# Relaxed crystal structures (computed, machine-learned potential, ±0.05 eV per atom)

Ca3Sc3N5
Space group P-1 (No. 2), 22 atoms in the conventional cell
Cell: a = 6.165 Å, b = 7.312 Å, c = 8.741 Å, α = 105.89 °, β = 108.70 °, γ = 97.31 °
Ca ×2; neighbours 4 N at 2.37–2.65 Å
Ca ×2; neighbours 6 N at 2.35–3.12 Å
Ca ×2; neighbours 6 N at 2.40–3.16 Å
Sc ×2; neighbours 4 N at 2.05–2.15 Å
Sc ×2; neighbours 4 N at 2.08–2.16 Å
Sc ×2; neighbours 4 N at 2.07–2.12 Å
N ×2; neighbours 3 Sc at 2.12–2.14 Å, 3 Ca at 2.55–2.93 Å
N ×2; neighbours 2 Sc at 2.11 Å, 3 Ca at 2.39–2.65 Å
N ×2; neighbours 2 Sc at 2.07–2.15 Å, 4 Ca at 2.37–3.13 Å
N ×2; neighbours 3 Sc at 2.08–2.16 Å, 2 Ca at 2.49–2.60 Å
N ×2; neighbours 2 Sc at 2.05–2.07 Å, 4 Ca at 2.35–3.16 Å
Volume 174.4 Å³ per formula unit, formation energy -14.85 eV per formula unit

---

MgFe6O6F6
Space group Cm (No. 8), 38 atoms in the conventional cell
Cell: a = 27.996 Å, b = 3.053 Å, c = 4.978 Å, β = 97.24 °
Mg ×2; neighbours 2 F at 1.89–2.00 Å, 4 O at 1.99–2.23 Å
Fe ×2; neighbours 3 O at 1.89–1.92 Å, 3 F at 2.07–2.19 Å
Fe ×2; neighbours 2 O at 1.95–2.00 Å, 4 F at 2.11 Å
Fe ×2; neighbours 2 O at 1.93–2.00 Å, 4 F at 2.09–2.18 Å
Fe ×2; neighbours 4 O at 1.91–2.15 Å, 2 F at 2.00–2.18 Å
Fe ×2; neighbours 3 O at 1.83–1.86 Å, 1 F at 1.92 Å
Fe ×2; neighbours 3 O at 1.90–1.93 Å, 3 F at 2.06–2.16 Å
O ×2; neighbours 3 Fe at 1.89–1.93 Å
O ×2; neighbours 3 Fe at 1.90–1.93 Å
O ×2; neighbours 3 Fe at 1.91 Å
O ×2; neighbours 2 Fe at 1.86–2.00 Å, 2 Mg at 1.99 Å
O ×2; neighbours 3 Fe at 1.83–2.00 Å
O ×2; neighbours 3 Fe at 1.95–2.15 Å, 2 Mg at 2.23 Å
F ×2; neighbours 1 Mg at 2.00 Å, 3 Fe at 2.11–2.18 Å
F ×2; neighbours 3 Fe at 1.92–2.18 Å
F ×2; neighbours 3 Fe at 2.07–2.16 Å
F ×2; neighbours 1 Mg at 1.89 Å, 2 Fe at 2.11 Å
F ×2; neighbours 3 Fe at 2.06–2.09 Å
F ×2; neighbours 3 Fe at 2.00–2.19 Å
Volume 211.1 Å³ per formula unit, formation energy -40.94 eV per formula unit

---

Pb10Nb6O25
Space group P1 (No. 1), 41 atoms in the conventional cell
Cell: a = 7.542 Å, b = 7.567 Å, c = 10.823 Å, α = 90.14 °, β = 90.58 °, γ = 90.05 °
Nb ×1; neighbours 6 O at 1.91–2.08 Å
Nb ×1; neighbours 6 O at 1.85–2.13 Å
Nb ×1; neighbours 6 O at 1.87–2.14 Å
Nb ×1; neighbours 6 O at 1.86–2.13 Å
Nb ×1; neighbours 6 O at 1.90–2.07 Å
Nb ×1; neighbours 6 O at 1.87–2.14 Å
Pb ×1; neighbours 6 O at 2.41–2.55 Å
Pb ×1; neighbours 6 O at 2.13–2.19 Å
Pb ×1; neighbours 6 O at 2.31–2.77 Å
Pb ×1; neighbours 4 O at 2.37–2.89 Å
Pb ×1; neighbours 6 O at 2.27–3.05 Å
Pb ×1; neighbours 6 O at 2.29–2.99 Å
Pb ×1; neighbours 5 O at 2.40–2.90 Å
Pb ×1; neighbours 6 O at 2.22–2.98 Å
Pb ×1; neighbours 6 O at 2.31–2.79 Å
Pb ×1; neighbours 7 O at 2.25–2.98 Å
O ×1; neighbours 1 Nb at 1.91 Å, 3 Pb at 2.19–2.81 Å
O ×1; neighbours 1 Nb at 1.85 Å, 3 Pb at 2.41–2.77 Å
O ×1; neighbours 2 Nb at 2.04–2.09 Å, 2 Pb at 2.40–2.63 Å
O ×1; neighbours 2 Nb at 1.96–2.14 Å, 2 Pb at 2.37–2.86 Å
O ×1; neighbours 1 Nb at 1.87 Å, 3 Pb at 2.38–2.91 Å
O ×1; neighbours 1 Nb at 1.89 Å, 3 Pb at 2.36–2.89 Å
O ×1; neighbours 2 Nb at 1.94–2.13 Å, 2 Pb at 2.53–2.70 Å
O ×1; neighbours 1 Nb at 2.06 Å, 3 Pb at 2.27–2.55 Å
O ×1; neighbours 1 Nb at 1.88 Å, 3 Pb at 2.14–2.85 Å
O ×1; neighbours 2 Nb at 1.98–2.06 Å, 2 Pb at 2.37–2.91 Å
O ×1; neighbours 1 Nb at 1.90 Å, 3 Pb at 2.18–2.90 Å
O ×1; neighbours 2 Nb at 1.91–2.08 Å, 1 Pb at 2.80 Å
O ×1; neighbours 2 Nb at 1.98–2.07 Å, 1 Pb at 2.47 Å
O ×1; neighbours 2 Nb at 1.87–2.13 Å, 2 Pb at 2.72–3.05 Å
O ×1; neighbours 1 Nb at 2.07 Å, 3 Pb at 2.14–2.80 Å
O ×1; neighbours 2 Nb at 1.88–2.06 Å, 2 Pb at 2.98 Å
O ×1; neighbours 2 Nb at 1.92–1.97 Å, 1 Pb at 2.98 Å
O ×1; neighbours 4 Pb at 2.22–2.37 Å
O ×1; neighbours 1 Nb at 2.12 Å, 3 Pb at 2.17–2.45 Å
O ×1; neighbours 2 Nb at 1.86–2.14 Å, 2 Pb at 2.80–2.89 Å
O ×1; neighbours 1 Nb at 2.02 Å, 3 Pb at 2.27–2.52 Å
O ×1; neighbours 1 Nb at 2.03 Å, 3 Pb at 2.25–2.49 Å
O ×1; neighbours 2 Nb at 1.95–2.00 Å, 1 Pb at 2.63 Å
O ×1; neighbours 2 Nb at 1.93–2.00 Å
O ×1; neighbours 1 Nb at 2.05 Å, 3 Pb at 2.13–2.84 Å
Volume 617.6 Å³ per formula unit, formation energy -81.84 eV per formula unit

---

LiCa2NiN2
Space group Pmmm (No. 47), 6 atoms in the conventional cell
Cell: a = 3.543 Å, b = 3.877 Å, c = 6.674 Å
Li ×1; neighbours 2 N at 1.94 Å
Ca ×2; neighbours 4 N at 2.42–2.57 Å
Ni ×1; neighbours 2 N at 1.77 Å
N ×1; neighbours 2 Li at 1.94 Å, 4 Ca at 2.42 Å
N ×1; neighbours 2 Ni at 1.77 Å, 4 Ca at 2.57 Å
Volume 91.7 Å³ per formula unit, formation energy -4.16 eV per formula unit

---

MgCrVP2O8F2
Space group P1 (No. 1), 15 atoms in the conventional cell
Cell: a = 5.140 Å, b = 5.299 Å, c = 7.189 Å, α = 107.28 °, β = 108.79 °, γ = 97.86 °
Mg ×1; neighbours 1 F at 1.93 Å, 4 O at 2.04–2.07 Å
V ×1; neighbours 4 O at 1.86–2.04 Å, 2 F at 1.93–2.05 Å
Cr ×1; neighbours 2 F at 1.87–1.98 Å, 4 O at 1.91–2.01 Å
P ×1; neighbours 4 O at 1.50–1.55 Å
P ×1; neighbours 4 O at 1.51–1.57 Å
O ×1; neighbours 1 P at 1.55 Å, 1 V at 2.02 Å, 1 Mg at 2.07 Å
O ×1; neighbours 1 P at 1.50 Å, 1 Cr at 1.95 Å
O ×1; neighbours 1 P at 1.55 Å, 1 Cr at 2.01 Å, 1 Mg at 2.05 Å
O ×1; neighbours 1 P at 1.57 Å, 1 V at 1.96 Å, 1 Mg at 2.05 Å
O ×1; neighbours 1 P at 1.55 Å, 1 Mg at 2.04 Å, 1 V at 2.04 Å
O ×1; neighbours 1 P at 1.51 Å, 1 Cr at 1.91 Å
O ×1; neighbours 1 P at 1.52 Å, 1 Cr at 1.95 Å
O ×1; neighbours 1 P at 1.53 Å, 1 V at 1.86 Å
F ×1; neighbours 1 Cr at 1.87 Å, 1 V at 1.93 Å
F ×1; neighbours 1 Mg at 1.93 Å, 1 Cr at 1.98 Å, 1 V at 2.05 Å
Volume 171.0 Å³ per formula unit, formation energy -41.44 eV per formula unit

---

MnC2O6
Space group C2/c (No. 15), 36 atoms in the conventional cell
Cell: a = 4.590 Å, b = 4.422 Å, c = 22.727 Å, β = 90.36 °
Mn ×4; neighbours 4 O at 1.78 Å
C ×8; neighbours 2 O at 1.16 Å
O ×8; neighbours 1 C at 1.16 Å
O ×8; neighbours 1 C at 1.16 Å
O ×8; neighbours 2 Mn at 1.78 Å
Volume 115.3 Å³ per formula unit, formation energy -12.63 eV per formula unit

---

CaY2TiO6
Space group Fm-3m (No. 225), 40 atoms in the conventional cell
Cell: a = 7.969 Å
Ca ×4; neighbours 6 O at 2.10 Å
Y ×8; neighbours 12 O at 2.82 Å
Ti ×4; neighbours 6 O at 1.89 Å
O ×24; neighbours 1 Ti at 1.89 Å, 1 Ca at 2.10 Å, 4 Y at 2.82 Å
Volume 126.5 Å³ per formula unit, formation energy -30.90 eV per formula unit
Same arrangement of atoms: K2AgPrI6, Ba2TmNbO6, K2InBiF6, Cs2AuAsI6

---

Cs3CdI5
Space group Pnma (No. 62), 36 atoms in the conventional cell
Cell: a = 9.837 Å, b = 11.739 Å, c = 14.604 Å
Cs ×8; neighbours 9 I at 3.77–4.29 Å
Cs ×4; neighbours 8 I at 3.68–3.93 Å
Cd ×4; neighbours 4 I at 2.75–2.78 Å
I ×4; neighbours 1 Cd at 2.78 Å, 5 Cs at 3.81–3.97 Å
I ×4; neighbours 1 Cd at 2.76 Å, 5 Cs at 3.81–4.29 Å
I ×4; neighbours 6 Cs at 3.69–3.98 Å
I ×8; neighbours 1 Cd at 2.75 Å, 5 Cs at 3.68–4.22 Å
Volume 421.6 Å³ per formula unit, formation energy -13.16 eV per formula unit